## Lowest-energy products of mixtures of solids, 0 K (computed)

RhCl3 + 3 Ag → Rh + 3 AgCl
Formation energies (kcal/mol): RhCl3 −73.90; Ag 0.00; Rh 0.00; AgCl −30.46.
ΔE = 1×(0.00) + 3×(−30.46) − 1×(−73.90) − 3×(0.00) ≈ −17 ± 3 kcal/mol

4 CeSe2 + 3 Ni → 2 Ce2Se3 + Ni3Se2
Formation energies (kcal/mol): CeSe2 −135.9; Ni 0.0; Ce2Se3 −259.4; Ni3Se2 −43.6.
ΔE = 2×(−259.4) + 1×(−43.6) − 4×(−135.9) − 3×(0.0) ≈ −19 ± 13 kcal/mol

HgI2 + 2 K → Hg + 2 KI
Formation energies (kcal/mol): HgI2 −25.1; K 0.0; Hg 0.0; KI −78.6.
ΔE = 1×(0.0) + 2×(−78.6) − 1×(−25.1) − 2×(0.0) ≈ −132 ± 2 kcal/mol

---

RhCl3 + Hg2Cl2: no products of lower energy found

AcI3 + PbI2: no products of lower energy found

ZrTe2 + CaTe: no products of lower energy found

TmI3 + MgI2: no products of lower energy found

---

RhCl3 + EuCl3: no products of lower energy found
2 Np2O5 + 2 K -> 3 NpO2 + K2NpO4   -158 ± 7 kcal/mol
Ho2S3 + RuS2: no products of lower energy found
PuTe2 + WTe2: no products of lower energy found
2 Sb2O5 + Rb2O -> Rb2Sb4O11   -129 ± 7 kcal/mol
Li2Se + Tm: no products of lower energy found
LaN + Sc -> La + ScN   -33 ± 6 kcal/mol
HfS2 + GeS2: no products of lower energy found

---

## Polymorphs of RhN5Cl3 (±7 meV/atom)

a) P-1, 166.4 Å³ per formula unit, energy above the lowest 0 meV/atom; a = 6.141 Å, b = 7.834 Å, c = 14.118 Å, α = 96.2 °, β = 98.3 °, γ = 94.0 °
   Rh: 3 to 4 N at 1.85–2.25 Å, 1 Rh at 2.49–2.66 Å, 1 Cl at 2.54–2.96 Å
   N: 0 to 2 Cl at 1.65–1.82 Å, 0 to 1 Rh at 1.85–2.25 Å, 0 to 1 N at 1.10 Å
   Cl: 1 to 2 N at 1.65–1.82 Å, 0 to 1 Rh at 2.54–2.96 Å
b) P-1, 173.4 Å³ per formula unit, energy above the lowest 786 meV/atom; a = 5.422 Å, b = 8.323 Å, c = 15.434 Å, α = 90.2 °, β = 90.1 °, γ = 95.0 °
   Rh: 4 N at 1.70–1.98 Å, 1 Cl at 3.04 Å
   N: 0 to 2 Cl at 1.58–1.71 Å, 0 to 1 Rh at 1.70–1.98 Å
   Cl: 1 to 2 N at 1.58–1.71 Å, 0 to 1 Rh at 3.04 Å

---

## Lowest-energy products of mixtures of solids, 0 K

RhCl3 + Nd → Rh + NdCl3
Formation energies (eV): RhCl3 -3.20; Nd 0.00; Rh 0.00; NdCl3 -10.75.
ΔE = 1×(0.00) + 1×(-10.75) − 1×(-3.20) − 1×(0.00) = -7.55 ± 0.1 eV

GeSe2 + CaSe: no products of lower energy found

2 CCl3 + 3 Pb → 2 C + 3 PbCl2
Formation energies (eV): CCl3 -1.15; Pb 0.00; C 0.00; PbCl2 -3.72.
ΔE = 2×(0.00) + 3×(-3.72) − 2×(-1.15) − 3×(0.00) = -8.86 ± 0.2 eV

AgI + CrI3: no products of lower energy found

---

RhCl3 + RuCl3: no products of lower energy found
TbCl3 + Zn: no products of lower energy found
GeCl4 + Hg: no products of lower energy found
Y2S3 + Sm2S3: no products of lower energy found

---

2 RhCl3 + 3 Ca → 2 Rh + 3 CaCl2
Formation energies (kJ/mol): RhCl3 -309.2; Ca 0.0; Rh 0.0; CaCl2 -800.9.
ΔE = 2×(0.0) + 3×(-800.9) − 2×(-309.2) − 3×(0.0) ≈ -1784 ± 20 kJ/mol

PtS + CaS: no products of lower energy found

Ho2O3 + Ni: no products of lower energy found

MnF2 + EuF3: no products of lower energy found

InBr3 + PBr3: no products of lower energy found

3 Cs2Se + P2Se5 → 2 Cs3PSe4
Formation energies (kJ/mol): Cs2Se -374; P2Se5 -26; Cs3PSe4 -848.
ΔE = 2×(-848) − 3×(-374) − 1×(-26) = -548 ± 50 kJ/mol

---

RhCl3 + MoCl6: no products of lower energy found
2 Np2O5 + Ir = IrO2 + 4 NpO2   -37 ± 7 kcal/mol
NdF3 + Gd: no products of lower energy found
15 La2Se3 + 10 PtSe2 = 3 La10Se19 + 2 Pt5Se4   -6 ± 30 kcal/mol